Relaxed crystal structures (computed, ±6 kJ/mol per atom)

K2LiNd4Nb2O12
Space group Cm (No. 8), 42 atoms in the conventional cell
Cell: a = 12.516 Å, b = 5.697 Å, c = 8.674 Å, β = 103.83 °
K ×2 at 0.6150 0.5000 0.4782
K ×2 at 0.8769 0.0000 0.5185
Li ×2 at 0.5064 0.0000 0.5047
Nd ×2 at 0.6251 0.5000 0.9153
Nd ×2 at 0.5878 0.0000 0.2007
Nd ×2 at 0.9223 0.5000 0.8017
Nd ×2 at 0.8728 0.0000 0.0774
Nb ×2 at 0.6770 0.0000 0.7238
Nb ×2 at 0.8294 0.5000 0.2865
O ×4 at 0.7707 0.7585 0.8420
O ×4 at 0.9479 0.7276 0.2954
O ×4 at 0.5005 0.2523 0.0018
O ×4 at 0.5488 0.7653 0.6947
O ×4 at 0.7322 0.7367 0.1665
O ×2 at 0.6581 0.0000 0.4937
O ×2 at 0.8288 0.5000 0.4984
Volume 300.3 Å³ per formula unit, formation energy -6318 kJ/mol

CsYbMnSe3
Space group Cmcm (No. 63), 24 atoms in the conventional cell
Cell: a = 4.147 Å, b = 15.731 Å, c = 10.882 Å
Cs ×4 at 0.5000 0.2406 0.7500
Yb ×4 at 0.5000 0.5000 0.5000
Mn ×4 at 0.0000 0.4593 0.7500
Se ×8 at 0.0000 0.3818 0.5501
Se ×4 at 0.0000 0.0547 0.7500
Volume 177.5 Å³ per formula unit, formation energy -908 kJ/mol

WNi4
Space group I4/m (No. 87), 10 atoms in the conventional cell
Cell: a = 5.700 Å, c = 3.536 Å
Ni ×8 at 0.5995 0.1990 0.0000
W ×2 at 0.0000 0.0000 0.0000
Volume 57.4 Å³ per formula unit, formation energy -43 kJ/mol

ZnCu2O4
Space group I4_1/amd (No. 141), 28 atoms in the conventional cell, origin choice 2
Cell: a = 5.401 Å, c = 10.413 Å
Zn ×4 at 0.5000 0.7500 0.3750
Cu ×8 at 0.2500 0.2500 0.2500
O ×16 at 0.0000 0.0218 0.2515
Volume 75.9 Å³ per formula unit, formation energy -626 kJ/mol

U2Pd2Sn
Space group P4/mbm (No. 127), 10 atoms in the conventional cell
Cell: a = 7.486 Å, c = 3.890 Å
U ×4 at 0.3250 0.8250 0.5000
Sn ×2 at 0.0000 0.0000 0.0000
Pd ×4 at 0.3710 0.1290 0.0000
Volume 109.0 Å³ per formula unit, formation energy -255 kJ/mol

Cs2RbTlI6
Space group Fm-3m (No. 225), 40 atoms in the conventional cell
Cell: a = 12.540 Å
Cs ×8 at 0.7500 0.7500 0.7500
Rb ×4 at 0.0000 0.5000 0.0000
Tl ×4 at 0.0000 0.0000 0.0000
I ×24 at 0.7329 0.5000 0.0000
Volume 493.0 Å³ per formula unit, formation energy -1073 kJ/mol

Sm8Ru12Al53Si17
Space group P1 (No. 1), 90 atoms in the conventional cell
Cell: a = 11.419 Å, b = 11.429 Å, c = 11.468 Å, α = 90.04 °, β = 90.12 °, γ = 90.01 °
Sm: neighbours 3 Si at 2.97–2.99 Å, 10 Al at 3.12–3.55 Å, 3 Ru at 3.66–3.71 Å, 3 Sm at 4.07–4.10 Å
Al: neighbours 1 to 6 Si at 2.51–2.87 Å, 0 to 2 Ru at 2.42–2.63 Å, 0 to 7 Al at 2.55–2.93 Å, 0 to 8 Sm at 3.12–3.55 Å
Si: neighbours 4 to 8 Al at 2.51–2.87 Å, 0 to 4 Sm at 2.97–2.99 Å, 0 to 1 Ru at 2.37 Å, 0 to 4 Si at 2.46–2.57 Å
Ru: neighbours 8 to 9 Al at 2.42–2.63 Å, 2 Sm at 3.66–3.71 Å, 0 to 1 Si at 2.37 Å
Volume 1496.6 Å³ per formula unit, formation energy -4305 kJ/mol

SiO2
Space group I-4 (No. 82), 288 atoms in the conventional cell
Cell: a = 19.356 Å, c = 13.432 Å
Si ×8 at 0.3022 0.3717 0.6268
Si ×8 at 0.1715 0.1875 0.4899
Si ×8 at 0.5844 0.5703 0.5020
Si ×8 at 0.7232 0.5822 0.8435
Si ×8 at 0.1314 0.1937 0.8630
Si ×8 at 0.9424 0.3824 0.6554
Si ×8 at 0.1757 0.5742 0.5226
Si ×8 at 0.1189 0.5633 0.8585
Si ×8 at 0.0752 0.2186 0.6569
Si ×8 at 0.0809 0.6746 0.0061
Si ×8 at 0.2150 0.6919 0.3845
Si ×8 at 0.7924 0.6938 0.3493
O ×8 at 0.2656 0.2992 0.0654
O ×8 at 0.9281 0.4039 0.7701
O ×8 at 0.8178 0.6196 0.3886
O ×8 at 0.1650 0.2469 0.4064
O ×8 at 0.9144 0.3048 0.6349
O ×8 at 0.8030 0.3045 0.2683
O ×8 at 0.5869 0.4926 0.4586
O ×8 at 0.8937 0.8758 0.9169
O ×8 at 0.0979 0.4067 0.5381
O ×8 at 0.2924 0.3738 0.7449
O ×8 at 0.0059 0.2885 0.4343
O ×8 at 0.1036 0.5692 0.5828
O ×8 at 0.0909 0.2608 0.9033
O ×8 at 0.3152 0.6186 0.7541
O ×8 at 0.8893 0.2699 0.9272
O ×8 at 0.3182 0.3857 0.9359
O ×8 at 0.1725 0.2049 0.0984
O ×8 at 0.8989 0.8130 0.5529
O ×8 at 0.0003 0.6884 0.0265
O ×8 at 0.1699 0.6324 0.4373
O ×8 at 0.8012 0.4144 0.8399
O ×8 at 0.6986 0.5043 0.8274
O ×8 at 0.0752 0.8616 0.9068
O ×8 at 0.7127 0.7051 0.3790
Volume 52.4 Å³ per formula unit, formation energy -849 kJ/mol